## Crystal structures (computed, ±0.03 eV/atom)

Gd2Sn2O7
Space group Fd-3m (No. 227), 88 atoms in the conventional cell, origin choice 2
Cell: a = 10.416 Å
Gd ×16 at 0.0000 0.5000 0.0000; neighbours 8 O at 2.26–2.51 Å
Sn ×16 at 0.5000 0.5000 0.0000; neighbours 6 O at 2.05 Å
O ×8 at 0.3750 0.3750 0.3750; neighbours 4 Gd at 2.26 Å
O ×48 at 0.8750 0.8750 0.6643; neighbours 2 Sn at 2.05 Å, 2 Gd at 2.51 Å
Volume 141.3 Å³ per formula unit, formation energy -2.926 eV/atom
Same arrangement of atoms: Sm2Ru2O7, Dy2Mo2O7, Tm2Mn2O7, Nd2V2O7

---

Sr2GdTaO6
Space group P2_1/c (No. 14), 20 atoms in the conventional cell
Cell: a = 5.808 Å, b = 5.909 Å, c = 10.079 Å, β = 124.99 °
Sr ×4 at 0.7587 0.5400 0.7494; neighbours 9 O at 2.50–3.38 Å
Gd ×2 at 0.5000 0.0000 0.5000; neighbours 6 O at 2.27 Å
Ta ×2 at 0.0000 0.0000 0.0000; neighbours 6 O at 1.99 Å
O ×4 at 0.6815 0.9720 0.7675; neighbours 1 Ta at 1.99 Å, 1 Gd at 2.27 Å, 3 Sr at 2.50–3.38 Å
O ×4 at 0.1411 0.2749 0.9518; neighbours 1 Ta at 2.00 Å, 1 Gd at 2.28 Å, 3 Sr at 2.52–2.93 Å
O ×4 at 0.2315 0.8075 0.9568; neighbours 1 Ta at 1.99 Å, 1 Gd at 2.27 Å, 3 Sr at 2.52–2.92 Å
Volume 141.7 Å³ per formula unit, formation energy -3.476 eV/atom

---

Sr2GdWO6
Space group P2_1/c (No. 14), 20 atoms in the conventional cell
Cell: a = 5.781 Å, b = 5.850 Å, c = 10.077 Å, β = 124.70 °
Sr ×4 at 0.2419 0.9599 0.2477; neighbours 10 O at 2.50–3.34 Å
Gd ×2 at 0.0000 0.0000 0.5000; neighbours 6 O at 2.24–2.31 Å
W ×2 at 0.5000 0.0000 0.0000; neighbours 6 O at 1.93–2.00 Å
O ×4 at 0.8214 0.1898 0.0406; neighbours 1 W at 2.00 Å, 1 Gd at 2.24 Å, 3 Sr at 2.51–2.85 Å
O ×4 at 0.2770 0.2284 0.4572; neighbours 1 W at 1.93 Å, 1 Gd at 2.31 Å, 3 Sr at 2.55–2.89 Å
O ×4 at 0.6565 0.0250 0.2349; neighbours 1 W at 2.00 Å, 1 Gd at 2.25 Å, 4 Sr at 2.50–3.34 Å
Volume 140.1 Å³ per formula unit, formation energy -3.081 eV/atom

---

Sr2GdWO6
Space group Fm-3m (No. 225), 40 atoms in the conventional cell
Cell: a = 8.323 Å
Sr ×8 at 0.2500 0.2500 0.2500; neighbours 12 O at 2.95 Å
Gd ×4 at 0.5000 0.0000 0.5000; neighbours 6 O at 2.21 Å
W ×4 at 0.0000 0.0000 0.5000; neighbours 6 O at 1.95 Å
O ×24 at 0.7661 0.0000 0.5000; neighbours 1 W at 1.95 Å, 1 Gd at 2.21 Å, 4 Sr at 2.95 Å
Volume 144.1 Å³ per formula unit, formation energy -3.013 eV/atom
Same arrangement of atoms: CsRb2AuF6, K2TlSbCl6, Sr2MgIrO6, Rb2HgSbCl6

---

Gd3TaO7
Space group C222_1 (No. 20), 44 atoms in the conventional cell
Cell: a = 7.494 Å, b = 10.576 Å, c = 7.517 Å
Gd ×8 at 0.7330 0.7678 0.2558; neighbours 7 O at 2.23–2.50 Å
Gd ×4 at 0.9780 0.0000 0.0000; neighbours 8 O at 2.33–2.87 Å
Ta ×4 at 0.5014 0.0000 0.5000; neighbours 6 O at 1.94–2.01 Å
O ×4 at 0.0000 0.5634 0.7500; neighbours 2 Ta at 2.00 Å, 2 Gd at 2.50 Å
O ×4 at 0.0000 0.8632 0.7500; neighbours 4 Gd at 2.23–2.38 Å
O ×8 at 0.6848 0.8736 0.5376; neighbours 1 Ta at 1.94 Å, 3 Gd at 2.30–2.87 Å
O ×4 at 0.0000 0.8707 0.2500; neighbours 4 Gd at 2.28–2.33 Å
O ×8 at 0.2980 0.8775 0.5253; neighbours 1 Ta at 2.01 Å, 3 Gd at 2.30–2.45 Å
Volume 148.9 Å³ per formula unit, formation energy -3.694 eV/atom

---

Gd3TaO7
Space group Cmcm (No. 63), 44 atoms in the conventional cell
Cell: a = 10.659 Å, b = 7.314 Å, c = 7.516 Å
Gd ×8 at 0.7283 0.7076 0.7500; neighbours 7 O at 2.23–2.61 Å
Gd ×4 at 0.5000 0.0000 0.0000; neighbours 8 O at 2.35–2.65 Å
Ta ×4 at 0.5000 0.5000 0.0000; neighbours 6 O at 1.96 Å
O ×8 at 0.8687 0.4772 0.7500; neighbours 4 Gd at 2.23–2.35 Å
O ×16 at 0.6284 0.3088 0.9639; neighbours 1 Ta at 1.98 Å, 3 Gd at 2.34–2.65 Å
O ×4 at 0.5000 0.4224 0.2500; neighbours 2 Ta at 1.96 Å, 2 Gd at 2.61 Å
Volume 146.5 Å³ per formula unit, formation energy -3.683 eV/atom